# Crystal structures of YPd2Sb (calculated, machine-learned potential, ±7 meV/atom)

1) P4/mmm, 78.3 Å³ per formula unit, energy above the lowest 232 meV/atom
   Y: 8 Pd at 2.97 Å, 2 Sb at 3.05 Å, 4 Y at 3.59 Å
   Sb: 8 Pd at 2.95 Å, 2 Y at 3.05 Å
   Pd: 4 Sb at 2.95 Å, 4 Y at 2.97 Å, 2 Pd at 3.01–3.08 Å
2) Fm-3m, 74.9 Å³ per formula unit, energy above the lowest 0 meV/atom
   Y: 8 Pd at 2.90 Å, 6 Sb at 3.35 Å, 12 Y at 4.73 Å
   Sb: 8 Pd at 2.90 Å, 6 Y at 3.35 Å
   Pd: 4 Sb at 2.90 Å, 4 Y at 2.90 Å, 6 Pd at 3.35 Å

---

# Crystal structures of YPd2Zn (±0.6 kcal/mol)

1) R-3m, 72.6 Å³ per formula unit, relative energy 0.0 kcal/mol; a = 4.387 Å, c = 13.067 Å
   Y (0.667, 0.333, 0.333): 8 Pd at 2.87–2.94 Å, 6 Zn at 3.34 Å, 6 Y at 4.39 Å
   Zn (0.000, 0.000, 0.500): 6 Pd at 2.63 Å, 6 Y at 3.34 Å
   Pd (0.333, 0.667, 0.447): 3 Zn at 2.63 Å, 4 Y at 2.87–2.94 Å, 3 Pd at 2.89 Å

2) Fm-3m, 69.8 Å³ per formula unit, relative energy 1.6 kcal/mol; a = 6.535 Å
   Y (0.500, 0.500, 0.500): 8 Pd at 2.83 Å, 6 Zn at 3.27 Å, 12 Y at 4.62 Å
   Zn (0.500, 0.500, 0.000): 8 Pd at 2.83 Å, 6 Y at 3.27 Å
   Pd (0.250, 0.750, 0.750): 4 Zn at 2.83 Å, 4 Y at 2.83 Å, 6 Pd at 3.27 Å

---

# Crystal structures of YPdPb (±1.9 kJ/mol)

a) P-62m, 65.1 Å³ per formula unit, relative energy 0.0 kJ/mol; a = 7.604 Å, c = 3.903 Å
   Y (0.401, 0.000, 0.000): 5 Pd at 3.03 Å, 6 Pb at 3.20–3.32 Å, 6 Y at 3.90–4.02 Å
   Pd (0.000, 0.000, 0.000): 6 Pb at 2.81 Å, 3 Y at 3.05 Å
   Pd (0.333, 0.667, 0.500): 3 Pb at 2.83 Å, 6 Y at 3.03 Å
   Pb (0.734, 0.000, 0.500): 4 Pd at 2.81–2.83 Å, 6 Y at 3.20–3.32 Å, 2 Pb at 3.50 Å
b) P-62m, 67.3 Å³ per formula unit, relative energy 64.6 kJ/mol; a = 7.883 Å, c = 3.751 Å
   Y (0.279, 0.279, 0.000): 4 Pd at 2.87–2.89 Å, 6 Pb at 3.19–3.34 Å, 4 Y at 3.75–3.81 Å
   Pd (0.000, 0.000, 0.500): 6 Y at 2.89 Å, 3 Pb at 3.10 Å
   Pd (0.667, 0.333, 0.000): 3 Y at 2.87 Å, 6 Pb at 3.07 Å
   Pb (0.393, 0.000, 0.500): 5 Pd at 3.07–3.10 Å, 6 Y at 3.19–3.34 Å

---

# Crystal structures of YPdSi (±7 meV/atom)

a) C2/m, 55.4 Å³ per formula unit, energy above the lowest 71 meV/atom; a = 10.272 Å, b = 4.214 Å, c = 6.923 Å, β = 132.3 °
   Y (0.949, 0.500, 0.709): 6 Si at 2.98–3.29 Å, 6 Pd at 3.01–3.14 Å, 6 Y at 3.41–4.21 Å
   Si (0.653, 0.500, 0.707): 1 Si at 2.44 Å, 3 Pd at 2.45–2.65 Å, 6 Y at 2.98–3.29 Å
   Pd (0.817, 0.000, 0.882): 3 Si at 2.45–2.65 Å, 3 Pd at 2.91–3.47 Å, 6 Y at 3.01–3.14 Å

b) Pmmn, 55.1 Å³ per formula unit, energy above the lowest 0 meV/atom; a = 4.296 Å, b = 13.845 Å, c = 7.405 Å; origin choice 2
   Y (0.250, 0.499, 0.709): 6 Pd at 2.88–3.08 Å, 6 Si at 2.98–3.17 Å, 6 Y at 3.51–4.30 Å
   Y (0.250, 0.750, 0.791): 6 Pd at 3.04–3.06 Å, 6 Si at 3.08–3.12 Å, 6 Y at 3.53–4.30 Å
   Y (0.250, 0.250, 0.799): 6 Si at 2.94–2.97 Å, 6 Pd at 3.16 Å, 6 Y at 3.51–4.30 Å
   Si (0.250, 0.397, 0.092): 4 Pd at 2.50–2.74 Å, 6 Y at 2.97–3.17 Å
   Si (0.250, 0.844, 0.408): 3 Pd at 2.49–2.57 Å, 1 Si at 2.59 Å, 6 Y at 2.94–3.16 Å
   Pd (0.250, 0.358, 0.423): 3 Si at 2.49–2.51 Å, 6 Y at 2.88–3.16 Å, 1 Pd at 2.99 Å
   Pd (0.250, 0.905, 0.081): 4 Si at 2.50–2.74 Å, 6 Y at 2.95–3.17 Å

---

# Crystal structures of YPdZn (±1.9 kJ/mol)

a) P-62m, 57.9 Å³ per formula unit, relative energy 2.9 kJ/mol; a = 7.244 Å, c = 3.823 Å
   Y (0.595, 0.595, 0.000): 5 Pd at 2.92–2.94 Å, 6 Zn at 3.14–3.20 Å, 6 Y at 3.81 Å
   Zn (0.251, 0.251, 0.500): 4 Pd at 2.64–2.76 Å, 6 Y at 3.14–3.20 Å
   Pd (0.000, 0.000, 0.000): 6 Zn at 2.64 Å, 3 Y at 2.94 Å
   Pd (0.333, 0.667, 0.500): 3 Zn at 2.76 Å, 6 Y at 2.92 Å

b) Pnma, 57.7 Å³ per formula unit, relative energy 0.0 kJ/mol; a = 6.982 Å, b = 4.071 Å, c = 8.113 Å
   Y (0.047, 0.250, 0.311): 6 Pd at 2.87–4.05 Å, 6 Zn at 3.11–3.54 Å, 6 Y at 3.63–4.07 Å
   Zn (0.635, 0.250, 0.565): 4 Pd at 2.65–2.72 Å, 2 Zn at 2.97 Å, 6 Y at 3.11–3.54 Å
   Pd (0.251, 0.250, 0.618): 4 Zn at 2.65–2.72 Å, 6 Y at 2.87–4.05 Å

---

# Crystal structures of YPt2Sn (±7 meV/atom)

a) P6_3/mmc, 78.3 Å³ per formula unit, energy above the lowest 0 meV/atom
   Y: 8 Pt at 2.97–3.03 Å, 6 Sn at 3.43 Å, 6 Y at 4.49 Å
   Sn: 6 Pt at 2.71 Å, 6 Y at 3.43 Å
   Pt: 3 Sn at 2.71 Å, 4 Pt at 2.90–3.04 Å, 4 Y at 2.97–3.03 Å

b) C2/m, 80.0 Å³ per formula unit, energy above the lowest 163 meV/atom
   Y: 10 Pt at 2.83–3.99 Å, 6 Sn at 3.22–3.54 Å, 4 Y at 3.98–4.65 Å
   Y: 8 Pt at 2.86–3.50 Å, 6 Sn at 3.16–4.08 Å, 4 Y at 3.98–4.65 Å
   Sn: 7 Pt at 2.70–3.36 Å, 6 Y at 3.16–4.08 Å
   Pt: 4 Pt at 2.67–3.34 Å, 4 Sn at 2.70–3.36 Å, 5 Y at 2.86–3.99 Å
   Pt: 3 Pt at 2.67–2.99 Å, 3 Sn at 2.71–2.72 Å, 4 Y at 2.83–3.50 Å